Relaxed crystal structures (computed, from a machine-learned potential, ±5 kJ/mol per atom)

### K3Au3Sb2
Space group R-3m (No. 166), 24 atoms in the conventional cell
Cell: a = 6.132 Å, c = 21.472 Å
K ×3 at 0.6667 0.3333 0.8333
K ×6 at 0.0000 0.0000 0.9194
Sb ×6 at 0.3333 0.6667 0.9073
Au ×9 at 0.5000 0.5000 0.0000
Volume 233.1 Å³ per formula unit, formation energy -328 kJ/mol

### NaDyW2O8
Space group I-4 (No. 82), 24 atoms in the conventional cell
Cell: a = 5.185 Å, c = 11.173 Å
Na ×2 at 0.0000 0.5000 0.2500
Dy ×2 at 0.0000 0.0000 0.5000
W ×2 at 0.5000 0.0000 0.2500
W ×2 at 0.5000 0.5000 0.5000
O ×8 at 0.2573 0.1496 0.3400
O ×8 at 0.6639 0.7434 0.5839
Volume 150.2 Å³ per formula unit, formation energy -3114 kJ/mol

### Cr3Ni
Space group Fm-3m (No. 225), 16 atoms in the conventional cell
Cell: a = 5.791 Å
Cr ×8 at 0.2500 0.2500 0.2500
Cr ×4 at 0.0000 0.0000 0.0000
Ni ×4 at 0.0000 0.0000 0.5000
Volume 48.5 Å³ per formula unit, formation energy 69 kJ/mol
Same arrangement of atoms: Mn3Zn, Tb3V, Fe3Ga, Cr3Fe

### SrCo4SmO12
Space group P4/mmm (No. 123), 18 atoms in the conventional cell
Cell: a = 5.270 Å, c = 7.423 Å
Sr ×1 at 0.5000 0.5000 0.5000
Sm ×1 at 0.0000 0.0000 0.0000
Co ×4 at 0.5000 0.0000 0.7471
O ×8 at 0.7572 0.7572 0.2386
O ×2 at 0.5000 0.0000 0.5000
O ×2 at 0.5000 0.0000 0.0000
Volume 206.2 Å³ per formula unit, formation energy -2176 kJ/mol
Same arrangement of atoms: BaDyFe4O12, KEuFe4O12, KSmFe4O12, KNaW4O12

### Cu3P8Se6I3
Space group Pnma (No. 62), 80 atoms in the conventional cell
Cell: a = 7.815 Å, b = 27.373 Å, c = 9.709 Å
Cu ×8 at 0.8019 0.0020 0.9986
Cu ×4 at 0.5661 0.7500 0.8801
P ×8 at 0.5202 0.8199 0.9975
P ×8 at 0.6415 0.9353 0.0586
P ×8 at 0.3589 0.9315 0.0578
P ×8 at 0.5039 0.9073 0.2474
Se ×8 at 0.2895 0.8642 0.9390
Se ×8 at 0.5164 0.8255 0.2285
Se ×8 at 0.7354 0.8702 0.9424
I ×8 at 0.0003 0.0330 0.1952
I ×4 at 0.4094 0.7500 0.6451
Volume 519.2 Å³ per formula unit, formation energy -327 kJ/mol

### CrFe2Al
Space group P4/mmm (No. 123), 4 atoms in the conventional cell
Cell: a = 2.825 Å, c = 5.753 Å
Al ×1 at 0.5000 0.5000 0.5000
Cr ×1 at 0.5000 0.5000 0.0000
Fe ×2 at 0.0000 0.0000 0.2423
Volume 45.9 Å³ per formula unit, formation energy -26 kJ/mol
Same arrangement of atoms: Mg2PdAg, Zr2MnOs, Ti2CoNi, Ta2MnRu